## Lowest-energy products of mixtures of solids, 0 K (calculated)

2 PBr3 + 3 Be → 2 P + 3 BeBr2   -747 ± 20 kJ/mol
Tm2O3 + Co: no products of lower energy found
TlCl3 + AuCl3: no products of lower energy found
BBr3 + TcBr4: no products of lower energy found
CrN + NH3: no products of lower energy found
3 WBr4 + 4 Tm → 3 W + 4 TmBr3   -2365 ± 40 kJ/mol